Relaxed crystal structure (calculated, ±1.2 kcal/mol per atom)

GdAl3
Space group P6_3/mmc (No. 194), 8 atoms in the conventional cell
Cell: a = 6.290 Å, c = 4.604 Å
Gd ×2 at 0.6667 0.3333 0.2500; neighbours 12 Al at 3.08–3.15 Å, 8 Gd at 4.30–4.60 Å
Al ×6 at 0.8539 0.1461 0.7500; neighbours 6 Al at 2.76–2.80 Å, 4 Gd at 3.08–3.15 Å
Volume 78.9 Å³ per formula unit, formation energy −44 kcal/mol
Same arrangement of atoms: LuAl3, UAl3